# AXSb2, space group P4/nmm: lattice parameter a in Å (calculated, ±0.7%)

A \ X  Co    Ni    Cu
La     4.35  4.37  4.33
Pr     4.32  4.34
Nd     4.31  4.33
Sm     4.29  4.31  4.27
Tb           4.30  4.24
Ho           4.29  4.23

* * *

# AX4B, space group P6/mmm: volume per formula unit in Å³ (±2%)

| A \ X | Fe | Co | Ni |
| --- | --- | --- | --- |
| Nd |  | 76.4 | 76.2 |
| Sm |  | 75.5 | 75.2 |
| Gd | 79.3 | 75.0 | 74.7 |
| Tb |  | 74.3 | 74.1 |
| Dy |  | 73.9 | 73.7 |
| Er | 77.5 | 73.3 | 73.0 |
| Tm | 77.2 | 73.1 | 72.7 |
| Lu | 76.8 |  | 72.3 |

* * *

# ACuX, space group P6_3mc: distance from A to its nearest neighbours in Å

A \ X,Ge,Sn,Pb
Sm,,2.98,3.00
Gd,,2.94,2.96
Tb,,2.93,2.95
Dy,,2.91,2.93
Ho,2.89,2.90,2.92
Er,2.87,2.88,2.91
Tm,,2.88,2.90
Lu,,2.85,2.87